LiLP4O12 (C2/m), L = Ti, V, Cr, Fe and Co (computed, from a machine-learned potential, ±0.03 eV/atom)

compound	a (Å)	b (Å)	c (Å)	β (°)	volume per formula unit (Å³)	L–O distance (Å)	energy of formation (eV/atom)
LiTiP4O12	17.155	12.153	5.212	101.8	265.9	2.00	-2.565
LiVP4O12	16.911	12.166	5.152	101.5	259.6	1.96	-2.482
LiCrP4O12	16.895	12.110	5.082	101.0	255.2	1.96	-2.445
LiFeP4O12	16.960	12.156	5.138	101.3	259.7	1.97	-2.354
LiCoP4O12	16.931	12.121	5.102	101.5	256.5	1.96	-2.245


LiJPO4 (Pca2_1), J = Mn, Fe, Co and Ni (±3 kJ/mol per atom)

- LiMnPO4: a 10.046 Å, b 5.074 Å, c 13.583 Å, volume per formula unit 86.5 Å³, formation energy -1727 kJ/mol
- LiFePO4: a 9.950 Å, b 4.997 Å, c 13.557 Å, volume per formula unit 84.3 Å³, formation energy -1584 kJ/mol
- LiCoPO4: a 9.926 Å, b 4.985 Å, c 13.364 Å, volume per formula unit 82.7 Å³, formation energy -1558 kJ/mol
- LiNiPO4: a 9.654 Å, b 4.812 Å, c 13.978 Å, volume per formula unit 81.2 Å³, formation energy -1507 kJ/mol


LiLPO4 (Pnma), L = V, Mn, Co and Ni (±0.7 kcal/mol per atom)

| compound | a (Å) | b (Å) | c (Å) | volume per formula unit (Å³) | L–O distance (Å) | formation energy from the elements (kcal/mol) |
| --- | --- | --- | --- | --- | --- | --- |
| LiVPO4 | 9.242 | 6.183 | 4.871 | 69.6 | 2.08 | -412 |
| LiMnPO4 | 9.300 | 6.336 | 4.898 | 72.1 | 2.08 | -413 |
| LiCoPO4 | 9.011 | 6.252 | 4.829 | 68.0 | 1.99 | -372 |
| LiNiPO4 | 8.904 | 6.179 | 4.802 | 66.0 | 1.98 | -369 |


LiTS2 (P-3m1), T = Ti, V, Fe, Co and Ni

LiTiS2: a 3.431 Å; c 6.140 Å; volume per formula unit 62.6 Å³; formation energy -149 kcal/mol. LiVS2: a 3.432 Å; c 6.043 Å; volume per formula unit 61.6 Å³; formation energy -119 kcal/mol. LiFeS2: a 3.390 Å; c 5.766 Å; volume per formula unit 57.4 Å³; formation energy -76 kcal/mol. LiCoS2: a 3.374 Å; c 5.674 Å; volume per formula unit 55.9 Å³; formation energy -84 kcal/mol. LiNiS2: a 3.400 Å; c 5.783 Å; volume per formula unit 57.9 Å³; formation energy -71 kcal/mol.